# Relaxed crystal structures (computed, from a machine-learned potential, ±6 kJ/mol per atom)

### RbMnHP3O10
Space group Cc (No. 9), 64 atoms in the conventional cell
Cell: a = 12.163 Å, b = 8.330 Å, c = 9.071 Å, β = 108.78 °
Rb ×4; neighbours 10 O at 2.85–3.72 Å
Mn ×4; neighbours 6 O at 1.90–2.15 Å
P ×4; neighbours 4 O at 1.49–1.60 Å
P ×4; neighbours 4 O at 1.49–1.58 Å
P ×4; neighbours 4 O at 1.49–1.61 Å
H ×4; neighbours 1 O at 1.04 Å
O ×4; neighbours 1 P at 1.49 Å, 1 Mn at 2.15 Å, 2 Rb at 3.22–3.72 Å
O ×4; neighbours 1 P at 1.49 Å, 1 Mn at 2.14 Å, 1 Rb at 2.98 Å
O ×4; neighbours 1 P at 1.49 Å, 1 Mn at 1.93 Å, 1 Rb at 3.16 Å
O ×4; neighbours 1 P at 1.51 Å, 1 Mn at 1.90 Å, 1 Rb at 3.12 Å
O ×4; neighbours 2 P at 1.58–1.60 Å
O ×4; neighbours 2 P at 1.58–1.61 Å
O ×4; neighbours 1 P at 1.51 Å, 1 Mn at 1.93 Å, 2 Rb at 3.37–3.54 Å
O ×4; neighbours 1 P at 1.53 Å, 1 Mn at 1.90 Å, 1 Rb at 3.11 Å
O ×4; neighbours 1 H at 1.04 Å, 1 P at 1.54 Å, 1 Rb at 2.97 Å
O ×4; neighbours 1 P at 1.49 Å, 1 Rb at 2.85 Å
Volume 217.5 Å³ per formula unit, formation energy -3620 kJ/mol

### CsCo2Se2
Space group I4/mmm (No. 139), 10 atoms in the conventional cell
Cell: a = 3.900 Å, c = 14.891 Å
Cs ×2; neighbours 8 Se at 3.57 Å
Co ×4; neighbours 4 Se at 2.44 Å
Se ×4; neighbours 4 Co at 2.44 Å, 4 Cs at 3.57 Å
Volume 113.2 Å³ per formula unit, formation energy -308 kJ/mol

### ScPt2Ga
Space group Fm-3m (No. 225), 16 atoms in the conventional cell
Cell: a = 6.321 Å
Sc ×4; neighbours 8 Pt at 2.74 Å, 6 Ga at 3.16 Å
Ga ×4; neighbours 8 Pt at 2.74 Å, 6 Sc at 3.16 Å
Pt ×8; neighbours 4 Ga at 2.74 Å, 4 Sc at 2.74 Å, 6 Pt at 3.16 Å
Volume 63.1 Å³ per formula unit, formation energy -373 kJ/mol
Same arrangement of atoms: Nb2TcFe, Rh2CuSb, BeCrFe2, MnPd2Sn

### CoHo2PtO6
Space group P2_1/c (No. 14), 20 atoms in the conventional cell
Cell: a = 5.262 Å, b = 5.733 Å, c = 9.203 Å, β = 124.90 °
Ho ×4; neighbours 8 O at 2.23–2.66 Å
Co ×2; neighbours 6 O at 2.03–2.10 Å
Pt ×2; neighbours 6 O at 2.01–2.03 Å
O ×4; neighbours 1 Pt at 2.01 Å, 1 Co at 2.03 Å, 2 Ho at 2.23–2.27 Å
O ×4; neighbours 1 Pt at 2.03 Å, 1 Co at 2.09 Å, 3 Ho at 2.27–2.66 Å
O ×4; neighbours 1 Pt at 2.02 Å, 1 Co at 2.10 Å, 3 Ho at 2.25–2.66 Å
Volume 113.8 Å³ per formula unit, formation energy -2369 kJ/mol

### Rh2ReO6
Space group P4_2/mnm (No. 136), 18 atoms in the conventional cell
Cell: a = 4.522 Å, c = 9.229 Å
Re ×2; neighbours 6 O at 1.91 Å
Rh ×4; neighbours 6 O at 1.98–2.01 Å
O ×4; neighbours 1 Re at 1.91 Å, 2 Rh at 2.01 Å
O ×8; neighbours 1 Re at 1.92 Å, 2 Rh at 1.98–2.00 Å
Volume 94.4 Å³ per formula unit, formation energy -1048 kJ/mol
Same arrangement of atoms: NiBi2O6, Cr2ReO6, Rh2UO6, Cr2WO6

### CaAl2W4Si2O8
Space group P2_1/c (No. 14), 68 atoms in the conventional cell
Cell: a = 9.338 Å, b = 10.023 Å, c = 10.765 Å, β = 94.01 °
Ca ×4; neighbours 5 O at 2.41–2.96 Å
Al ×4; neighbours 4 O at 1.75–1.80 Å
Al ×4; neighbours 4 O at 1.71–1.78 Å
Si ×4; neighbours 4 O at 1.60–1.63 Å
Si ×4; neighbours 4 O at 1.60–1.66 Å
W ×4; neighbours 2 O at 2.29–2.63 Å, 3 W at 2.38–2.66 Å
W ×4; neighbours 1 O at 2.24 Å, 3 W at 2.38–2.53 Å
W ×4; neighbours 3 W at 2.34–2.66 Å, 2 O at 2.50–2.82 Å
W ×4; neighbours 3 W at 2.34–2.69 Å, 1 O at 2.43 Å
O ×4; neighbours 1 Si at 1.60 Å, 1 Al at 1.75 Å, 1 Ca at 2.57 Å
O ×4; neighbours 1 Si at 1.63 Å, 1 Al at 1.77 Å, 1 W at 2.63 Å, 1 Ca at 2.96 Å
O ×4; neighbours 1 Si at 1.60 Å, 1 Al at 1.71 Å, 1 Ca at 2.58 Å
O ×4; neighbours 1 Si at 1.66 Å, 1 Al at 1.80 Å, 2 W at 2.43–2.50 Å
O ×4; neighbours 1 Si at 1.63 Å, 1 Al at 1.78 Å, 1 W at 2.24 Å
O ×4; neighbours 1 Si at 1.63 Å, 1 Al at 1.75 Å, 1 W at 2.29 Å
O ×4; neighbours 1 Si at 1.61 Å, 1 Al at 1.75 Å, 1 Ca at 2.59 Å, 1 W at 2.82 Å
O ×4; neighbours 1 Si at 1.63 Å, 1 Al at 1.75 Å, 1 Ca at 2.41 Å
Volume 251.2 Å³ per formula unit, formation energy -2884 kJ/mol

### Li2FeP2O8
Space group P2_1 (No. 4), 26 atoms in the conventional cell
Cell: a = 4.984 Å, b = 8.000 Å, c = 7.221 Å, β = 98.54 °
Li ×2; neighbours 5 O at 1.91–2.29 Å
Li ×2; neighbours 4 O at 1.84–2.08 Å
Fe ×2; neighbours 6 O at 1.93–2.09 Å
P ×2; neighbours 4 O at 1.49–1.56 Å
P ×2; neighbours 4 O at 1.51–1.57 Å
O ×2; neighbours 1 P at 1.56 Å, 1 Fe at 2.01 Å, 2 Li at 2.08–2.29 Å
O ×2; neighbours 1 P at 1.51 Å, 1 Li at 2.03 Å, 1 Fe at 2.09 Å
O ×2; neighbours 1 P at 1.49 Å, 2 Li at 1.84–1.91 Å
O ×2; neighbours 1 P at 1.54 Å, 1 Fe at 1.93 Å, 1 Li at 2.12 Å
O ×2; neighbours 1 P at 1.53 Å, 1 Fe at 2.07 Å
O ×2; neighbours 1 P at 1.52 Å, 1 Li at 1.96 Å, 1 Fe at 2.02 Å
O ×2; neighbours 1 P at 1.54 Å, 1 Li at 1.93 Å, 1 Fe at 1.98 Å
O ×2; neighbours 1 P at 1.57 Å, 1 Li at 1.94 Å
Volume 142.4 Å³ per formula unit, formation energy -2788 kJ/mol

### MgTh3
Space group Pm-3m (No. 221), 4 atoms in the conventional cell
Cell: a = 4.953 Å
Th ×3; neighbours 4 Mg at 3.50 Å, 14 Th at 3.50–4.95 Å
Mg ×1; neighbours 12 Th at 3.50 Å
Volume 121.5 Å³ per formula unit, formation energy 13 kJ/mol
Same arrangement of atoms: Gd3Al, Tm3In, Tm3Pb, Gd3In

---

# RbHSO4 polymorphs (±7 meV/atom)

1) Pc, 103.8 Å³ per formula unit, relative energy 21 meV/atom
   Rb: 9 to 10 O at 2.74–3.76 Å
   H: 1 O at 0.99–1.00 Å
   S: 4 O at 1.44–1.58 Å
   O: 1 S at 1.44–1.58 Å, 1 to 3 Rb at 2.74–3.76 Å, 0 to 1 H at 0.99–1.00 Å

2) Pc, 101.1 Å³ per formula unit, relative energy 0 meV/atom
   Rb: 10 O at 2.87–3.46 Å
   H: 1 O at 0.99 Å
   S: 4 O at 1.45–1.58 Å
   O: 0 to 1 H at 0.99 Å, 1 S at 1.45–1.58 Å, 1 to 3 Rb at 2.87–3.46 Å

3) P2_1/c, 101.4 Å³ per formula unit, relative energy 0 meV/atom
   Rb: 10 to 11 O at 2.89–3.70 Å
   H: 1 O at 0.99 Å
   S: 4 O at 1.45–1.58 Å
   O: 0 to 1 H at 0.99 Å, 1 S at 1.45–1.58 Å, 2 to 3 Rb at 2.89–3.70 Å

---

# RbHPO3F polymorphs (±5 kJ/mol)

1) P2_1/c, 103.6 Å³ per formula unit, relative energy 0.0 kJ/mol; a = 7.353 Å, b = 15.496 Å, c = 8.991 Å, β = 126.0 °
   Rb: 7 to 8 O at 2.84–3.67 Å, 1 to 3 F at 2.97–3.10 Å
   P: 3 O at 1.48–1.57 Å, 1 F at 1.58 Å
   H: 1 O at 1.00 Å
   O: 0 to 1 H at 1.00 Å, 1 P at 1.48–1.57 Å, 2 to 3 Rb at 2.84–3.67 Å
   F: 1 P at 1.58 Å, 2 Rb at 2.97–3.10 Å

2) P2_1, 104.2 Å³ per formula unit, relative energy 15.3 kJ/mol; a = 7.438 Å, b = 8.117 Å, c = 13.926 Å, β = 97.7 °
   Rb: 7 to 8 O at 2.83–3.75 Å, 2 F at 2.83–3.32 Å
   P: 3 O at 1.47–1.59 Å, 1 F at 1.57–1.62 Å
   H: 1 O at 0.97–1.00 Å
   O: 0 to 1 H at 0.97–1.00 Å, 1 P at 1.47–1.59 Å, 2 to 3 Rb at 2.83–3.75 Å
   F: 1 P at 1.57–1.62 Å, 2 Rb at 2.83–3.32 Å